Relaxed crystal structures (computed, machine-learned potential, ±0.03 eV/atom)

MgPbTiO3
Space group Cm (No. 8), 12 atoms in the conventional cell
Cell: a = 15.489 Å, b = 3.056 Å, c = 3.837 Å, β = 102.32 °
Mg ×2 at 0.2911 0.0000 0.6235; neighbours 4 O at 1.93–2.02 Å
Ti ×2 at 0.1759 0.5000 0.0225; neighbours 6 O at 1.90–2.10 Å
Pb ×2 at 0.9565 0.0000 0.1342; neighbours 1 O at 2.46 Å
O ×2 at 0.2709 0.0000 0.1081; neighbours 2 Mg at 1.93–1.95 Å, 2 Ti at 2.10 Å
O ×2 at 0.1009 0.0000 0.9669; neighbours 2 Ti at 1.90 Å, 1 Pb at 2.46 Å
O ×2 at 0.2036 0.5000 0.5506; neighbours 2 Ti at 1.95–1.98 Å, 2 Mg at 2.02 Å
Volume 88.7 Å³ per formula unit, formation energy -2.350 eV/atom

---

MgPbTiO3
Space group Cm (No. 8), 12 atoms in the conventional cell
Cell: a = 5.310 Å, b = 5.409 Å, c = 5.932 Å, β = 112.55 °
Mg ×2 at 0.2136 0.0000 0.7548; neighbours 5 O at 2.02–2.10 Å
Ti ×2 at 0.6221 0.0000 0.4876; neighbours 5 O at 1.95–2.09 Å
Pb ×2 at 0.8607 0.0000 0.1140; neighbours 4 O at 2.58–2.74 Å
O ×2 at 0.3860 0.0000 0.1378; neighbours 1 Ti at 1.97 Å, 1 Mg at 2.10 Å, 4 Pb at 2.58–2.74 Å
O ×4 at 0.4004 0.7546 0.6125; neighbours 2 Ti at 1.95–2.09 Å, 2 Mg at 2.02–2.07 Å
Volume 78.7 Å³ per formula unit, formation energy -2.218 eV/atom

---

MgPb5Ti3WO15
Space group P4/nmm (No. 129), 50 atoms in the conventional cell, origin choice 2
Cell: a = 5.561 Å, c = 19.711 Å
Mg ×2 at 0.2500 0.2500 0.8984; neighbours 6 O at 2.03–2.07 Å
Ti ×2 at 0.7500 0.7500 0.2970; neighbours 6 O at 1.82–2.06 Å
Ti ×2 at 0.7500 0.7500 0.6952; neighbours 6 O at 1.88–2.06 Å
Ti ×2 at 0.2500 0.2500 0.5035; neighbours 6 O at 1.87–2.04 Å
Pb ×2 at 0.7500 0.2500 0.0000; neighbours 12 O at 2.78 Å
Pb ×4 at 0.7500 0.2500 0.2042; neighbours 12 O at 2.74–2.84 Å
Pb ×4 at 0.7500 0.2500 0.4013; neighbours 12 O at 2.77–2.79 Å
W ×2 at 0.2500 0.2500 0.0997; neighbours 6 O at 1.90–1.98 Å
O ×8 at 0.0085 0.4915 0.1006; neighbours 1 W at 1.90 Å, 1 Mg at 2.03 Å, 4 Pb at 2.79–2.84 Å
O ×2 at 0.7500 0.7500 0.9968; neighbours 1 W at 1.90 Å, 1 Mg at 2.07 Å, 4 Pb at 2.78 Å
O ×2 at 0.7500 0.7500 0.2048; neighbours 1 Ti at 1.82 Å, 1 Mg at 2.04 Å, 4 Pb at 2.78 Å
O ×8 at 0.9988 0.5012 0.6990; neighbours 2 Ti at 1.96–1.98 Å, 4 Pb at 2.74–2.79 Å
O ×2 at 0.7500 0.7500 0.4017; neighbours 2 Ti at 1.87–2.06 Å, 4 Pb at 2.78 Å
O ×2 at 0.7500 0.7500 0.5999; neighbours 2 Ti at 1.88–2.04 Å, 4 Pb at 2.78 Å
O ×2 at 0.7500 0.7500 0.7997; neighbours 1 W at 1.98 Å, 1 Ti at 2.06 Å, 4 Pb at 2.78 Å
O ×4 at 0.0000 0.0000 0.5000; neighbours 2 Ti at 1.97 Å, 4 Pb at 2.77 Å
Volume 304.7 Å³ per formula unit, formation energy -2.270 eV/atom

---

MgPb2ZrTiO6
Space group Cm (No. 8), 22 atoms in the conventional cell
Cell: a = 10.674 Å, b = 8.020 Å, c = 3.882 Å, β = 90.15 °
Mg ×2 at 0.2536 0.0000 0.1045; neighbours 4 O at 1.96–2.05 Å
Zr ×2 at 0.0008 0.0000 0.6009; neighbours 6 O at 1.88–2.96 Å
Ti ×2 at 0.4526 0.0000 0.5849; neighbours 5 O at 1.85–2.04 Å
Pb ×4 at 0.1860 0.6732 0.0494; neighbours 6 O at 2.40–2.99 Å, 1 Pb at 2.78 Å
O ×4 at 0.5338 0.2191 0.6037; neighbours 1 Ti at 1.96 Å, 1 Zr at 2.28 Å, 2 Pb at 2.40–2.72 Å
O ×2 at 0.2779 0.0000 0.6043; neighbours 1 Ti at 1.87 Å, 2 Mg at 1.96 Å, 1 Zr at 2.96 Å
O ×2 at 0.3247 0.5000 0.6062; neighbours 1 Zr at 1.88 Å, 4 Pb at 2.66–2.96 Å
O ×2 at 0.4390 0.0000 0.1101; neighbours 2 Ti at 1.85–2.04 Å, 1 Mg at 1.98 Å, 2 Pb at 2.99 Å
O ×2 at 0.0618 0.0000 0.1020; neighbours 2 Zr at 2.04 Å, 1 Mg at 2.05 Å, 2 Pb at 2.94 Å
Volume 166.1 Å³ per formula unit, formation energy -2.339 eV/atom

---

MgPb2ZrTiO6
Space group Pmm2 (No. 25), 11 atoms in the conventional cell
Cell: a = 5.335 Å, b = 5.358 Å, c = 6.396 Å
Mg ×1 at 0.5000 0.5000 0.6914; neighbours 4 O at 2.01 Å
Zr ×1 at 0.0000 0.5000 0.4533; neighbours 5 O at 1.89–2.12 Å
Ti ×1 at 0.5000 0.0000 0.4810; neighbours 5 O at 1.71–1.99 Å
Pb ×1 at 0.5000 0.5000 0.1373; neighbours 4 O at 2.67–2.72 Å
Pb ×1 at 0.0000 0.0000 0.8222; neighbours 4 O at 2.38 Å
O ×4 at 0.7483 0.7572 0.5921; neighbours 1 Ti at 1.99 Å, 1 Mg at 2.01 Å, 1 Zr at 2.12 Å, 1 Pb at 2.38 Å
O ×1 at 0.5000 0.0000 0.2135; neighbours 1 Ti at 1.71 Å, 2 Pb at 2.72 Å
O ×1 at 0.0000 0.5000 0.1581; neighbours 1 Zr at 1.89 Å, 2 Pb at 2.67 Å
Volume 182.8 Å³ per formula unit, formation energy -2.359 eV/atom

---

MgPb2ZrTiO6
Space group Pm (No. 6), 11 atoms in the conventional cell
Cell: a = 5.329 Å, b = 5.360 Å, c = 6.418 Å, β = 91.21 °
Mg ×1 at 0.4777 0.5000 0.2756; neighbours 4 O at 2.01 Å
Zr ×1 at 0.9859 0.5000 0.5151; neighbours 5 O at 1.90–2.13 Å
Ti ×1 at 0.4790 0.0000 0.4856; neighbours 5 O at 1.71–1.99 Å
Pb ×1 at 0.9690 0.0000 0.1469; neighbours 4 O at 2.36–2.39 Å
Pb ×1 at 0.4709 0.5000 0.8312; neighbours 4 O at 2.44–2.89 Å
O ×2 at 0.7266 0.7555 0.3811; neighbours 1 Ti at 1.99 Å, 1 Mg at 2.01 Å, 1 Zr at 2.12 Å, 1 Pb at 2.39 Å
O ×2 at 0.2298 0.7583 0.3698; neighbours 1 Ti at 1.99 Å, 1 Mg at 2.02 Å, 1 Zr at 2.13 Å, 1 Pb at 2.36 Å
O ×1 at 0.4793 0.0000 0.7520; neighbours 1 Ti at 1.71 Å, 2 Pb at 2.73 Å
O ×1 at 0.9279 0.5000 0.8054; neighbours 1 Zr at 1.90 Å, 2 Pb at 2.44–2.89 Å
Volume 183.3 Å³ per formula unit, formation energy -2.360 eV/atom